Relaxed crystal structures (computed, from a machine-learned potential, ±4 kJ/mol per atom)

### Cs2NaUBr6
Space group Fm-3m (No. 225), 40 atoms in the conventional cell
Cell: a = 11.387 Å
Cs ×8 at 0.7500 0.7500 0.7500; neighbours 12 Br at 4.03 Å
Na ×4 at 0.5000 0.5000 0.0000; neighbours 6 Br at 2.83 Å
U ×4 at 0.5000 0.0000 0.0000; neighbours 6 Br at 2.86 Å
Br ×24 at 0.5000 0.2515 0.0000; neighbours 1 Na at 2.83 Å, 1 U at 2.86 Å, 4 Cs at 4.03 Å
Volume 369.1 Å³ per formula unit, formation energy -1867 kJ/mol
Same arrangement of atoms: K2AlAuCl6, K2CuBiCl6, K2CuTaCl6, Rb2LiRhF6

---

### CsPrNb6Br18
Space group P-31c (No. 163), 52 atoms in the conventional cell
Cell: a = 9.687 Å, c = 18.149 Å
Cs ×2 at 0.3333 0.6667 0.7500; neighbours 12 Br at 3.86–4.06 Å
Pr ×2 at 0.6667 0.3333 0.7500; neighbours 6 Br at 2.90 Å
Nb ×12 at 0.8436 0.0330 0.5659; neighbours 5 Br at 2.58–2.87 Å
Br ×12 at 0.6245 0.0690 0.6589; neighbours 1 Nb at 2.87 Å, 1 Pr at 2.90 Å, 1 Cs at 3.86 Å
Br ×12 at 0.0391 0.2311 0.6616; neighbours 2 Nb at 2.58 Å, 1 Cs at 4.06 Å
Br ×12 at 0.2712 0.4232 0.5005; neighbours 2 Nb at 2.58 Å
Volume 737.4 Å³ per formula unit, formation energy -3297 kJ/mol
Same arrangement of atoms: CsTbNb6Br18, CsTmNb6Br18, CsCaTa6Cl18, CsSmNb6Br18

---

### CsSmNb6Br18
Space group P-31c (No. 163), 52 atoms in the conventional cell
Cell: a = 9.664 Å, c = 18.116 Å
Cs ×2 at 0.3333 0.6667 0.7500; neighbours 12 Br at 3.87–4.03 Å
Sm ×2 at 0.6667 0.3333 0.7500; neighbours 6 Br at 2.86 Å
Nb ×12 at 0.8445 0.0349 0.5660; neighbours 5 Br at 2.58–2.87 Å
Br ×12 at 0.6265 0.0733 0.6599; neighbours 1 Sm at 2.86 Å, 1 Nb at 2.87 Å, 1 Cs at 3.87 Å
Br ×12 at 0.0413 0.2326 0.6618; neighbours 2 Nb at 2.58 Å, 1 Cs at 4.03 Å
Br ×12 at 0.2744 0.4236 0.5007; neighbours 2 Nb at 2.58 Å
Volume 732.7 Å³ per formula unit, formation energy -3291 kJ/mol
Same arrangement of atoms: CsYNb6Br18, CsPrNb6Br18, CsEuTa6Cl18, CsLuNb6Br18

---

### CsYNb6Br18
Space group P-31c (No. 163), 52 atoms in the conventional cell
Cell: a = 9.637 Å, c = 18.053 Å
Cs ×2 at 0.3333 0.6667 0.7500; neighbours 12 Br at 3.89–4.01 Å
Y ×2 at 0.6667 0.3333 0.7500; neighbours 6 Br at 2.80 Å
Nb ×12 at 0.8451 0.0367 0.5663; neighbours 5 Br at 2.57–2.88 Å
Br ×12 at 0.6288 0.0782 0.6611; neighbours 1 Y at 2.80 Å, 1 Nb at 2.88 Å, 1 Cs at 3.89 Å
Br ×12 at 0.0435 0.2343 0.6621; neighbours 2 Nb at 2.57 Å, 1 Cs at 4.01 Å
Br ×12 at 0.2775 0.4243 0.5009; neighbours 2 Nb at 2.58 Å
Volume 725.9 Å³ per formula unit, formation energy -3306 kJ/mol
Same arrangement of atoms: CsSmNb6Br18, CsSrTa6Cl18, CsEuTa6Cl18, CsTbNb6Br18

---

### Cs6Br4O
Space group R-3c (No. 167), 66 atoms in the conventional cell
Cell: a = 13.480 Å, c = 17.191 Å
Cs ×36 at 0.8235 0.3051 0.2368; neighbours 1 O at 2.86 Å, 5 Br at 3.52–3.84 Å
Br ×18 at 0.0428 0.3333 0.0833; neighbours 8 Cs at 3.62–3.84 Å
Br ×6 at 0.3333 0.6667 0.4167; neighbours 6 Cs at 3.52 Å
O ×6 at 0.6667 0.3333 0.3333; neighbours 6 Cs at 2.86 Å
Volume 450.9 Å³ per formula unit, formation energy -1957 kJ/mol
Same arrangement of atoms: Li4RuH6, Rb6Br4O, Rb6Cl4O, Na4RuH6

---

### CsBrO3
Space group R3m (No. 160), 15 atoms in the conventional cell
Cell: a = 6.423 Å, c = 8.080 Å
Cs ×3 at 0.0000 0.0000 0.9984; neighbours 12 O at 3.17–3.45 Å
Br ×3 at 0.0000 0.0000 0.5298; neighbours 3 O at 1.65 Å
O ×9 at 0.2708 0.1354 0.6142; neighbours 1 Br at 1.65 Å, 4 Cs at 3.17–3.45 Å
Volume 96.2 Å³ per formula unit, formation energy -372 kJ/mol
Same arrangement of atoms: CsSO3, RbBrO3, KIO3

---

### Cs2UBr4O2
Space group P2_1/c (No. 14), 18 atoms in the conventional cell
Cell: a = 6.304 Å, b = 9.708 Å, c = 9.881 Å, β = 104.48 °
Cs ×4 at 0.6753 0.8810 0.3391; neighbours 2 O at 3.23–3.35 Å, 8 Br at 3.59–3.91 Å
U ×2 at 0.0000 0.0000 0.0000; neighbours 2 O at 1.78 Å, 4 Br at 2.82 Å
Br ×4 at 0.2545 0.7419 0.5301; neighbours 1 U at 2.82 Å, 4 Cs at 3.71–3.91 Å
Br ×4 at 0.1595 0.4391 0.7860; neighbours 1 U at 2.82 Å, 4 Cs at 3.59–3.67 Å
O ×4 at 0.7822 0.5975 0.5369; neighbours 1 U at 1.78 Å, 2 Cs at 3.23–3.35 Å
Volume 292.8 Å³ per formula unit, formation energy -2000 kJ/mol

---

### Cs2VBr5O4
Space group P1 (No. 1), 12 atoms in the conventional cell
Cell: a = 7.311 Å, b = 7.354 Å, c = 7.496 Å, α = 111.83 °, β = 96.19 °, γ = 113.57 °
Cs ×1 at 0.3214 0.6779 0.8362; neighbours 3 O at 3.02–3.89 Å, 5 Br at 3.58–4.39 Å
Cs ×1 at 0.8355 0.4835 0.1969; neighbours 4 O at 2.91–3.44 Å, 4 Br at 3.60–4.28 Å
V ×1 at 0.9795 0.0013 0.9560; neighbours 4 O at 1.63–1.97 Å, 1 Br at 2.65 Å
Br ×1 at 0.2927 0.1666 0.8179; neighbours 1 V at 2.65 Å, 3 Cs at 3.63–3.81 Å
Br ×1 at 0.6998 0.9250 0.3152; neighbours 1 Br at 2.34 Å, 3 Cs at 3.58–4.28 Å
Br ×1 at 0.7517 0.4798 0.6669; neighbours 1 O at 1.82 Å
Br ×1 at 0.3546 0.3654 0.3470; neighbours 1 O at 1.81 Å
Br ×1 at 0.4648 0.9648 0.4950; neighbours 1 Br at 2.34 Å, 3 Cs at 3.86–4.39 Å
O ×1 at 0.1268 0.3041 0.1648; neighbours 1 Br at 1.81 Å, 1 V at 1.92 Å, 1 Cs at 2.91 Å
O ×1 at 0.7623 0.0069 0.8940; neighbours 1 V at 1.63 Å, 2 Cs at 3.02–3.17 Å
O ×1 at 0.9541 0.7519 0.7121; neighbours 1 Br at 1.82 Å, 1 V at 1.97 Å, 2 Cs at 3.06–3.44 Å
O ×1 at 0.9568 0.8728 0.0979; neighbours 1 V at 1.65 Å, 2 Cs at 3.04–3.89 Å
Volume 326.9 Å³ per formula unit, formation energy -1473 kJ/mol